Relaxed crystal structure (calculated, machine-learned potential, ±0.05 eV per atom)

### YNiIn2
Space group Cmcm (No. 63), 16 atoms in the conventional cell
Cell: a = 4.283 Å, b = 10.359 Å, c = 7.249 Å
Y ×4 at 0.0000 0.0684 0.7500; neighbours 5 Ni at 2.91–3.92 Å, 10 In at 3.15–3.39 Å, 4 Y at 3.89–4.28 Å
In ×8 at 0.0000 0.3571 0.9502; neighbours 3 Ni at 2.64–2.69 Å, 4 In at 2.90–3.17 Å, 5 Y at 3.15–3.39 Å
Ni ×4 at 0.5000 0.2872 0.7500; neighbours 6 In at 2.64–2.69 Å, 5 Y at 2.91–3.92 Å
Volume 80.4 Å³ per formula unit, formation energy -2.30 eV per formula unit